Crystal structures (calculated, from a machine-learned potential, ±1.2 kcal/mol per atom)

### Ca2MnGaO5
Space group Ima2 (No. 46), 36 atoms in the conventional cell
Cell: a = 15.116 Å, b = 5.488 Å, c = 5.259 Å
Ca ×8 at 0.8902 0.4746 0.5037; neighbours 8 O at 2.30–2.93 Å
Mn ×4 at 0.5000 0.0000 0.5140; neighbours 6 O at 1.90–2.22 Å
Ga ×4 at 0.7500 0.5660 0.9710; neighbours 4 O at 1.81–1.89 Å
O ×4 at 0.7500 0.6199 0.6153; neighbours 2 Ga at 1.88 Å, 2 Ca at 2.34 Å
O ×8 at 0.6442 0.4305 0.0499; neighbours 1 Ga at 1.81 Å, 1 Mn at 2.22 Å, 3 Ca at 2.30–2.93 Å
O ×8 at 0.9873 0.7467 0.7634; neighbours 2 Mn at 1.90–1.92 Å, 4 Ca at 2.47–2.60 Å
Volume 109.1 Å³ per formula unit, formation energy -567 kcal/mol

### VRhAs
Space group Pnma (No. 62), 12 atoms in the conventional cell
Cell: a = 6.112 Å, b = 3.863 Å, c = 7.223 Å
V ×4 at 0.9676 0.7500 0.1798; neighbours 5 As at 2.52–2.77 Å, 6 Rh at 2.85–2.94 Å, 4 V at 3.22–3.26 Å
As ×4 at 0.7453 0.2500 0.3808; neighbours 4 Rh at 2.38–2.48 Å, 5 V at 2.52–2.77 Å
Rh ×4 at 0.8547 0.7500 0.5630; neighbours 4 As at 2.38–2.48 Å, 2 Rh at 2.78 Å, 6 V at 2.85–2.94 Å
Volume 42.6 Å³ per formula unit, formation energy -39 kcal/mol

### NaMnP2O7
Space group P-1 (No. 2), 22 atoms in the conventional cell
Cell: a = 6.230 Å, b = 6.626 Å, c = 6.643 Å, α = 87.05 °, β = 66.03 °, γ = 81.43 °
Na ×2 at 0.3115 0.8270 0.1382; neighbours 7 O at 2.17–2.97 Å
Mn ×2 at 0.9118 0.3448 0.2189; neighbours 6 O at 1.91–2.35 Å
P ×2 at 0.7870 0.8741 0.2355; neighbours 4 O at 1.47–1.60 Å
P ×2 at 0.3477 0.3836 0.3524; neighbours 4 O at 1.51–1.56 Å
O ×2 at 0.2281 0.5872 0.4739; neighbours 1 P at 1.53 Å, 1 Mn at 1.91 Å, 1 Na at 2.59 Å
O ×2 at 0.2224 0.3275 0.2152; neighbours 1 P at 1.51 Å, 1 Mn at 1.91 Å, 1 Na at 2.97 Å
O ×2 at 0.3503 0.2165 0.5255; neighbours 2 P at 1.56–1.60 Å
O ×2 at 0.6054 0.9563 0.1536; neighbours 1 P at 1.47 Å, 2 Na at 2.17–2.28 Å
O ×2 at 0.9571 0.6831 0.1039; neighbours 1 P at 1.57 Å, 2 Mn at 1.97–2.35 Å, 1 Na at 2.63 Å
O ×2 at 0.9324 0.0255 0.2627; neighbours 1 P at 1.51 Å, 1 Mn at 2.11 Å, 1 Na at 2.36 Å
O ×2 at 0.6062 0.3942 0.2014; neighbours 1 P at 1.52 Å, 1 Mn at 1.93 Å, 1 Na at 2.58 Å
Volume 123.9 Å³ per formula unit, formation energy -619 kcal/mol

### Ni2CuZn
Space group Fm-3m (No. 225), 16 atoms in the conventional cell
Cell: a = 5.676 Å
Zn ×4 at 0.5000 0.0000 0.5000; neighbours 8 Ni at 2.46 Å, 6 Cu at 2.84 Å
Cu ×4 at 0.5000 0.5000 0.5000; neighbours 8 Ni at 2.46 Å, 6 Zn at 2.84 Å
Ni ×8 at 0.7500 0.7500 0.2500; neighbours 4 Zn at 2.46 Å, 4 Cu at 2.46 Å, 6 Ni at 2.84 Å
Volume 45.7 Å³ per formula unit, formation energy -12 kcal/mol

### Na3Cr2V3O12
Space group Ia-3d (No. 230), 160 atoms in the conventional cell
Cell: a = 12.240 Å
Na ×24 at 0.0000 0.7500 0.3750; neighbours 8 O at 2.42–2.56 Å
V ×24 at 0.0000 0.7500 0.6250; neighbours 4 O at 1.72 Å
Cr ×16 at 0.7500 0.2500 0.7500; neighbours 6 O at 1.97 Å
O ×96 at 0.1006 0.2962 0.7888; neighbours 1 V at 1.72 Å, 1 Cr at 1.97 Å, 2 Na at 2.42–2.56 Å
Volume 229.2 Å³ per formula unit, formation energy -1112 kcal/mol

### CaH16O10
Space group P1 (No. 1), 54 atoms in the conventional cell
Cell: a = 6.229 Å, b = 6.257 Å, c = 11.987 Å, α = 93.79 °, β = 104.38 °, γ = 92.64 °
Ca ×1 at 0.5730 0.9150 0.5471; neighbours 6 O at 2.31–2.42 Å
Ca ×1 at 0.9659 0.0607 0.9869; neighbours 7 O at 2.37–2.55 Å
H ×1 at 0.7834 0.6660 0.7300; neighbours 1 O at 1.03 Å
H ×1 at 0.8585 0.5599 0.6190; neighbours 1 O at 0.99 Å
H ×1 at 0.5665 0.3794 0.6311; neighbours 1 O at 0.98 Å
H ×1 at 0.3196 0.3012 0.5995; neighbours 1 O at 0.99 Å
H ×1 at 0.1306 0.8451 0.4907; neighbours 1 O at 0.98 Å
H ×1 at 0.1734 0.6694 0.5771; neighbours 1 O at 1.01 Å
H ×1 at 0.0431 0.9886 0.6354; neighbours 1 O at 0.98 Å
H ×1 at 0.9749 0.2193 0.6055; neighbours 1 O at 1.01 Å
H ×1 at 0.1957 0.7737 0.1447; neighbours 1 O at 0.98 Å
H ×1 at 0.9386 0.6828 0.1117; neighbours 1 O at 0.98 Å
H ×1 at 0.2302 0.3355 0.1868; neighbours 1 O at 1.00 Å
H ×1 at 0.3687 0.3835 0.0948; neighbours 1 O at 0.97 Å
H ×1 at 0.5498 0.9560 0.1704; neighbours 1 O at 0.97 Å
H ×1 at 0.5662 0.7107 0.1414; neighbours 1 O at 1.00 Å
H ×1 at 0.9206 0.2047 0.2072; neighbours 1 O at 0.98 Å
H ×1 at 0.7368 0.3072 0.1161; neighbours 1 O at 0.99 Å
H ×1 at 0.0549 0.3763 0.3986; neighbours 1 O at 1.04 Å
H ×1 at 0.2889 0.2144 0.3398; neighbours 1 O at 0.96 Å
H ×1 at 0.4702 0.7297 0.3120; neighbours 1 O at 0.98 Å
H ×1 at 0.3567 0.5434 0.3630; neighbours 1 O at 1.00 Å
H ×1 at 0.7260 0.2460 0.4152; neighbours 1 O at 0.99 Å
H ×1 at 0.7126 0.0187 0.3580; neighbours 1 O at 0.97 Å
H ×1 at 0.9931 0.8387 0.2839; neighbours 1 O at 0.98 Å
H ×1 at 0.9099 0.6895 0.3657; neighbours 1 O at 0.97 Å
H ×1 at 0.9983 0.2397 0.7775; neighbours 1 O at 0.97 Å
H ×1 at 0.9714 0.4410 0.8562; neighbours 1 O at 0.97 Å
H ×1 at 0.6929 0.6352 0.9270; neighbours 1 O at 1.00 Å
H ×1 at 0.0148 0.7502 0.8645; neighbours 1 O at 0.97 Å
H ×1 at 0.5636 0.3242 0.9052; neighbours 1 O at 0.99 Å
H ×1 at 0.5543 0.1855 0.7933; neighbours 1 O at 0.97 Å
H ×1 at 0.3738 0.7915 0.9517; neighbours 1 O at 0.98 Å
H ×1 at 0.3836 0.0157 0.9067; neighbours 1 O at 0.98 Å
O ×1 at 0.0654 0.4320 0.5669; neighbours 1 O at 1.48 Å
O ×1 at 0.6758 0.5412 0.0775; neighbours 1 O at 1.47 Å
O ×1 at 0.9440 0.4317 0.4443; neighbours 1 H at 1.04 Å, 1 O at 1.48 Å
O ×1 at 0.5672 0.5775 0.9570; neighbours 1 H at 1.00 Å, 1 O at 1.47 Å
O ×1 at 0.7317 0.6201 0.6429; neighbours 2 H at 0.99–1.03 Å, 1 Ca at 2.36 Å
O ×1 at 0.4693 0.2493 0.6269; neighbours 2 H at 0.98 Å, 1 Ca at 2.42 Å
O ×1 at 0.2159 0.8239 0.5696; neighbours 2 H at 0.98–1.01 Å, 1 Ca at 2.35 Å
O ×1 at 0.9283 0.0876 0.6402; neighbours 2 H at 0.98–1.01 Å, 1 Ca at 2.39 Å
O ×1 at 0.0420 0.8107 0.1360; neighbours 2 H at 0.98 Å, 1 Ca at 2.43 Å
O ×1 at 0.2286 0.3231 0.1032; neighbours 2 H at 0.97–1.00 Å, 1 Ca at 2.37 Å
O ×1 at 0.4851 0.8165 0.1796; neighbours 2 H at 0.97–1.00 Å
O ×1 at 0.7931 0.1672 0.1408; neighbours 2 H at 0.98 Å, 1 Ca at 2.43 Å
O ×1 at 0.1856 0.3223 0.3152; neighbours 1 H at 0.96 Å
O ×1 at 0.4548 0.6776 0.3849; neighbours 2 H at 0.98–1.00 Å, 1 Ca at 2.31 Å
O ×1 at 0.6280 0.1136 0.3960; neighbours 2 H at 0.97 Å, 1 Ca at 2.35 Å
O ×1 at 0.9449 0.8390 0.3555; neighbours 2 H at 0.97 Å
O ×1 at 0.0448 0.3073 0.8559; neighbours 2 H at 0.97 Å, 1 Ca at 2.39 Å
O ×1 at 0.8568 0.7366 0.8573; neighbours 1 H at 0.97 Å, 1 Ca at 2.43 Å
O ×1 at 0.5911 0.1785 0.8765; neighbours 2 H at 0.97–0.99 Å, 1 Ca at 2.55 Å
O ×1 at 0.2839 0.9130 0.9303; neighbours 2 H at 0.98 Å, 1 Ca at 2.45 Å
Volume 225.3 Å³ per formula unit, formation energy -750 kcal/mol